Relaxed crystal structures (computed, machine-learned potential, ±0.05 eV per atom)

### B5H8
Space group Pna2_1 (No. 33), 104 atoms in the conventional cell
Cell: a = 10.757 Å, b = 5.746 Å, c = 14.780 Å
B ×4 at 0.6473 0.0455 0.8922
B ×4 at 0.5298 0.1670 0.9636
B ×4 at 0.5143 0.4059 0.8876
B ×4 at 0.6338 0.2879 0.8155
B ×4 at 0.6540 0.3238 0.9287
B ×4 at 0.8436 0.5429 0.7169
B ×4 at 0.8290 0.2667 0.6628
B ×4 at 0.6877 0.3597 0.6110
B ×4 at 0.7022 0.6347 0.6657
B ×4 at 0.7115 0.3822 0.7244
H ×4 at 0.5339 0.9684 0.9171
H ×4 at 0.6104 0.0570 0.8067
H ×4 at 0.4916 0.1258 0.0369
H ×4 at 0.7170 0.8874 0.8991
H ×4 at 0.4605 0.5851 0.8907
H ×4 at 0.7301 0.4274 0.9703
H ×4 at 0.9086 0.6201 0.7739
H ×4 at 0.5105 0.3279 0.8033
H ×4 at 0.8831 0.0883 0.6687
H ×4 at 0.6092 0.2669 0.5684
H ×4 at 0.6371 0.7989 0.6743
H ×4 at 0.7972 0.0751 0.0779
H ×4 at 0.5853 0.9360 0.1555
H ×4 at 0.0660 0.7387 0.4133
H ×4 at 0.7021 0.7974 0.0758
H ×4 at 0.6804 0.2115 0.1571
Volume 114.2 Å³ per formula unit, formation energy -0.22 eV per formula unit

---

### Mo3Pt
Space group Pm-3n (No. 223), 8 atoms in the conventional cell
Cell: a = 4.969 Å
Mo ×6 at 0.2500 0.0000 0.5000
Pt ×2 at 0.0000 0.0000 0.0000
Volume 61.3 Å³ per formula unit, formation energy -0.41 eV per formula unit
Same arrangement of atoms: Mo3Al, Cr3As, Nb3Pt, Nb3Al

---

### Dy2PtAl6Si4
Space group R-3m (No. 166), 39 atoms in the conventional cell
Cell: a = 4.132 Å, c = 50.443 Å
Dy ×6 at 0.3333 0.6667 0.1006
Al ×6 at 0.0000 0.0000 0.0500
Al ×6 at 0.6667 0.3333 0.0154
Al ×6 at 0.0000 0.0000 0.1851
Si ×6 at 0.6667 0.3333 0.0677
Si ×6 at 0.6667 0.3333 0.1986
Pt ×3 at 0.0000 0.0000 0.0000
Volume 248.6 Å³ per formula unit, formation energy -7.15 eV per formula unit
Same arrangement of atoms: Dy2AuAl6Si4, Tb2PtAl6Si4, Tb2AuAl6Si4, Gd2PtAl6Si4

---

### Na3NbAs2O9
Space group P2_1/c (No. 14), 60 atoms in the conventional cell
Cell: a = 10.443 Å, b = 9.452 Å, c = 12.596 Å, β = 124.12 °
Na ×4 at 0.9615 0.9751 0.1020
Na ×4 at 0.5441 0.2626 0.8731
Na ×4 at 0.8686 0.3706 0.8495
Nb ×4 at 0.2799 0.3817 0.9768
As ×4 at 0.0986 0.8548 0.3762
As ×4 at 0.1839 0.2628 0.6260
O ×4 at 0.7385 0.4146 0.4436
O ×4 at 0.4453 0.5195 0.0149
O ×4 at 0.2272 0.5875 0.0318
O ×4 at 0.8450 0.3726 0.4223
O ×4 at 0.1027 0.2580 0.9597
O ×4 at 0.3540 0.1778 0.6601
O ×4 at 0.3469 0.2614 0.9135
O ×4 at 0.0835 0.3858 0.1401
O ×4 at 0.8983 0.5233 0.1861
Volume 257.3 Å³ per formula unit, formation energy -24.86 eV per formula unit

---

### Mn3H6S2O12
Space group Pbcm (No. 57), 92 atoms in the conventional cell
Cell: a = 7.220 Å, b = 9.916 Å, c = 13.184 Å
Mn ×8 at 0.0671 0.0329 0.6279
Mn ×4 at 0.3005 0.7596 0.2500
H ×4 at 0.0496 0.2559 0.2500
H ×8 at 0.5750 0.8516 0.0712
H ×8 at 0.7024 0.8829 0.9771
H ×4 at 0.3395 0.5098 0.2500
S ×4 at 0.2985 0.0861 0.2500
S ×4 at 0.2101 0.7500 0.0000
O ×4 at 0.5911 0.7093 0.2500
O ×8 at 0.3302 0.7554 0.0892
O ×8 at 0.0897 0.6287 0.0036
O ×8 at 0.6913 0.8913 0.0501
O ×4 at 0.2184 0.5531 0.2500
O ×8 at 0.1791 0.0861 0.1586
O ×4 at 0.0255 0.8362 0.2500
O ×4 at 0.4174 0.9653 0.2500
Volume 236.0 Å³ per formula unit, formation energy -37.45 eV per formula unit

---

### LiPrNdO2
Space group Amm2 (No. 38), 10 atoms in the conventional cell
Cell: a = 3.795 Å, b = 4.095 Å, c = 12.558 Å
Li ×2 at 0.0000 0.5000 0.0291
Pr ×2 at 0.0000 0.0000 0.2173
Nd ×2 at 0.5000 0.5000 0.4216
O ×2 at 0.0000 0.5000 0.2986
O ×2 at 0.0000 0.0000 0.0335
Volume 97.6 Å³ per formula unit, formation energy -11.47 eV per formula unit